# Lowest-energy products of mixtures of solids, 0 K (calculated)

AcN + HoN: no products of lower energy found
PbF4 + 2 Sr -> Pb + 2 SrF2   -1562 ± 13 kJ/mol